Crystal structures (calculated, ±4 kJ/mol per atom)

UN2O10
Space group P1 (No. 1), 13 atoms in the conventional cell
Cell: a = 5.426 Å, b = 5.838 Å, c = 7.045 Å, α = 74.32 °, β = 75.31 °, γ = 89.13 °
U ×1 at 0.1472 0.9494 0.8842
N ×1 at 0.7998 0.0743 0.3360
N ×1 at 0.3555 0.5485 0.1188
O ×1 at 0.4494 0.1061 0.7779
O ×1 at 0.8410 0.7987 0.9875
O ×1 at 0.2697 0.7190 0.1927
O ×1 at 0.4408 0.3767 0.2128
O ×1 at 0.8825 0.4589 0.5997
O ×1 at 0.9331 0.3856 0.7616
O ×1 at 0.6748 0.8937 0.4019
O ×1 at 0.9660 0.1584 0.1818
O ×1 at 0.1079 0.9477 0.6006
O ×1 at 0.3422 0.5730 0.9346
Volume 207.5 Å³ per formula unit, formation energy -1054 kJ/mol

Tl2O
Space group R-3m (No. 166), 18 atoms in the conventional cell
Cell: a = 3.476 Å, c = 38.375 Å
Tl ×6 at 0.3333 0.6667 0.9562
Tl ×6 at 0.0000 0.0000 0.8773
O ×6 at 0.6667 0.3333 0.9167
Volume 66.9 Å³ per formula unit, formation energy -163 kJ/mol
Same arrangement of atoms: TaS2

---

Crystal structures (±0.05 eV/atom)

### NdIr2B2
Space group Fddd (No. 70), 40 atoms in the conventional cell, origin choice 2
Cell: a = 6.000 Å, b = 9.317 Å, c = 10.546 Å
Nd ×8 at 0.8750 0.8750 0.3750; neighbours 10 B at 2.98–3.44 Å, 10 Ir at 3.05–3.91 Å, 4 Nd at 3.82 Å
B ×16 at 0.3750 0.5553 0.8750; neighbours 4 Ir at 2.07–2.17 Å, 5 Nd at 2.98–3.44 Å
Ir ×16 at 0.8750 0.8750 0.7455; neighbours 4 B at 2.07–2.17 Å, 3 Ir at 2.73–2.77 Å, 5 Nd at 3.05–3.91 Å
Volume 73.7 Å³ per formula unit, formation energy -0.713 eV/atom

---

### Ba6Ti5S15O
Space group C222_1 (No. 20), 108 atoms in the conventional cell
Cell: a = 6.663 Å, b = 15.588 Å, c = 23.605 Å
Ba ×8 at 0.7799 0.3987 0.8218; neighbours 9 S at 3.12–3.40 Å, 1 O at 3.35 Å
Ba ×8 at 0.2077 0.1079 0.6638; neighbours 10 S at 3.13–3.76 Å
Ba ×8 at 0.3005 0.1446 0.9845; neighbours 11 S at 3.20–3.86 Å
Ti ×8 at 0.7386 0.3716 0.5945; neighbours 6 S at 2.27–2.63 Å
Ti ×8 at 0.1921 0.2583 0.3056; neighbours 1 O at 1.85 Å, 5 S at 2.25–2.69 Å
Ti ×4 at 0.1730 0.0000 0.5000; neighbours 6 S at 2.31–2.56 Å
S ×8 at 0.7981 0.1532 0.9925; neighbours 2 Ti at 2.40–2.45 Å, 4 Ba at 3.20–3.76 Å
S ×8 at 0.4558 0.2383 0.3907; neighbours 2 Ti at 2.27–2.69 Å, 4 Ba at 3.20–3.67 Å
S ×8 at 0.9739 0.2391 0.3859; neighbours 2 Ti at 2.41–2.51 Å, 4 Ba at 3.12–3.86 Å
S ×8 at 0.2059 0.4026 0.3038; neighbours 1 Ti at 2.25 Å, 4 Ba at 3.13–3.43 Å
S ×8 at 0.0484 0.0166 0.0746; neighbours 2 Ti at 2.31–2.63 Å, 4 Ba at 3.18–3.37 Å
S ×8 at 0.9565 0.4862 0.5727; neighbours 2 Ti at 2.36–2.56 Å, 4 Ba at 3.25–3.34 Å
S ×4 at 0.5000 0.2454 0.2500; neighbours 2 Ti at 2.44 Å, 4 Ba at 3.17–3.36 Å
S ×8 at 0.2864 0.4118 0.8087; neighbours 2 Ti at 2.38–2.66 Å, 4 Ba at 3.12–3.40 Å
O ×4 at 0.0000 0.2432 0.2500; neighbours 2 Ti at 1.85 Å, 2 Ba at 3.35 Å
Volume 612.9 Å³ per formula unit, formation energy -2.069 eV/atom

---

### ZnH4I2O8
Space group P-1 (No. 2), 30 atoms in the conventional cell
Cell: a = 4.848 Å, b = 6.648 Å, c = 10.857 Å, α = 99.20 °, β = 90.89 °, γ = 93.17 °
Zn ×1 at 0.0000 0.0000 0.5000; neighbours 6 O at 2.04–2.18 Å
Zn ×1 at 0.0000 0.0000 0.0000; neighbours 6 O at 2.07–2.12 Å
H ×2 at 0.2300 0.3695 0.0179; neighbours 1 O at 0.98 Å
H ×2 at 0.3010 0.3448 0.5503; neighbours 1 O at 0.98 Å
H ×2 at 0.4540 0.2259 0.0466; neighbours 1 O at 0.98 Å
H ×2 at 0.4514 0.2033 0.4444; neighbours 1 O at 0.98 Å
I ×2 at 0.1059 0.7075 0.7280; neighbours 3 O at 1.80–1.83 Å
I ×2 at 0.3609 0.7750 0.2272; neighbours 3 O at 1.80–1.82 Å
O ×2 at 0.1469 0.5677 0.1424; neighbours 1 I at 1.80 Å
O ×2 at 0.2046 0.9854 0.1695; neighbours 1 I at 1.82 Å, 1 Zn at 2.10 Å
O ×2 at 0.2037 0.7896 0.3773; neighbours 1 I at 1.80 Å, 1 Zn at 2.07 Å
O ×2 at 0.2364 0.8016 0.8850; neighbours 1 I at 1.81 Å, 1 Zn at 2.07 Å
O ×2 at 0.2556 0.9045 0.6453; neighbours 1 I at 1.83 Å, 1 Zn at 2.18 Å
O ×2 at 0.2703 0.2370 0.4773; neighbours 2 H at 0.98 Å, 1 Zn at 2.04 Å
O ×2 at 0.3037 0.2373 0.9866; neighbours 2 H at 0.98 Å, 1 Zn at 2.12 Å
O ×2 at 0.3549 0.5213 0.6822; neighbours 1 I at 1.80 Å
Volume 172.4 Å³ per formula unit, formation energy -0.874 eV/atom

---

### EuPd2As2
Space group I4/mmm (No. 139), 10 atoms in the conventional cell
Cell: a = 4.300 Å, c = 10.216 Å
Eu ×2 at 0.5000 0.5000 0.5000; neighbours 10 As at 3.28–3.89 Å, 8 Pd at 3.34 Å, 4 Eu at 4.30 Å
As ×4 at 0.5000 0.5000 0.1195; neighbours 1 As at 2.44 Å, 4 Pd at 2.53 Å, 5 Eu at 3.28–3.89 Å
Pd ×4 at 0.0000 0.5000 0.2500; neighbours 4 As at 2.53 Å, 4 Pd at 3.04 Å, 4 Eu at 3.34 Å
Volume 94.5 Å³ per formula unit, formation energy -0.878 eV/atom

---

### DyPtIn
Space group P-62m (No. 189), 9 atoms in the conventional cell
Cell: a = 7.555 Å, c = 3.816 Å
Dy ×3 at 0.5946 0.0000 0.5000; neighbours 5 Pt at 2.98–3.06 Å, 6 In at 3.17–3.30 Å, 6 Dy at 3.82–3.97 Å
In ×3 at 0.7399 0.7399 0.0000; neighbours 4 Pt at 2.74–2.84 Å, 6 Dy at 3.17–3.30 Å, 2 In at 3.40 Å
Pt ×2 at 0.3333 0.6667 0.0000; neighbours 3 In at 2.84 Å, 6 Dy at 2.98 Å
Pt ×1 at 0.0000 0.0000 0.5000; neighbours 6 In at 2.74 Å, 3 Dy at 3.06 Å
Volume 62.9 Å³ per formula unit, formation energy -1.094 eV/atom

---

### MgMnTiO4
Space group Imm2 (No. 44), 14 atoms in the conventional cell
Cell: a = 3.891 Å, b = 4.176 Å, c = 9.565 Å
Mg ×2 at 0.5000 0.0000 0.6721; neighbours 5 O at 2.01–2.18 Å
Ti ×2 at 0.0000 0.5000 0.7557; neighbours 6 O at 1.83–2.09 Å
Mn ×2 at 0.0000 0.0000 0.9792; neighbours 6 O at 2.09–2.47 Å
O ×2 at 0.0000 0.5000 0.9621; neighbours 1 Ti at 1.97 Å, 1 Mg at 2.01 Å, 2 Mn at 2.09 Å
O ×2 at 0.0000 0.0000 0.7569; neighbours 2 Ti at 2.09 Å, 2 Mg at 2.11 Å, 1 Mn at 2.13 Å
O ×2 at 0.0000 0.5000 0.5647; neighbours 1 Ti at 1.83 Å, 2 Mn at 2.11 Å
O ×2 at 0.5000 0.5000 0.7379; neighbours 2 Ti at 1.95 Å, 2 Mg at 2.18 Å, 1 Mn at 2.47 Å
Volume 77.7 Å³ per formula unit, formation energy -2.679 eV/atom